## Crystal structures (computed, ±1.2 kcal/mol per atom)

### Zn2Hg3S4I2
Space group P2_1 (No. 4), 22 atoms in the conventional cell
Cell: a = 6.951 Å, b = 8.985 Å, c = 10.283 Å, β = 103.42 °
Zn ×2 at 0.3016 0.2141 0.2273; neighbours 2 S at 2.27–2.39 Å, 2 I at 2.59 Å
Zn ×2 at 0.4126 0.4705 0.5234; neighbours 2 S at 2.29–2.35 Å, 2 I at 2.65–2.71 Å
Hg ×2 at 0.1410 0.0526 0.8614; neighbours 2 S at 2.44–3.06 Å, 1 Hg at 2.58 Å
Hg ×2 at 0.5417 0.2179 0.9075; neighbours 2 I at 3.57–3.60 Å
Hg ×2 at 0.2225 0.9041 0.6660; neighbours 1 S at 2.52 Å, 1 Hg at 2.58 Å, 3 I at 3.25–3.61 Å
S ×2 at 0.2180 0.3985 0.0733; neighbours 1 S at 2.15 Å, 1 Zn at 2.27 Å, 1 Hg at 3.06 Å
S ×2 at 0.9619 0.7019 0.9681; neighbours 1 S at 2.15 Å, 1 Zn at 2.39 Å, 1 Hg at 2.44 Å
S ×2 at 0.7249 0.3568 0.5645; neighbours 1 S at 2.08 Å, 1 Zn at 2.35 Å, 1 Hg at 2.52 Å
S ×2 at 0.2744 0.6405 0.3629; neighbours 1 S at 2.08 Å, 1 Zn at 2.29 Å
I ×2 at 0.1869 0.2254 0.4510; neighbours 2 Zn at 2.61–2.71 Å, 2 Hg at 3.25–3.61 Å
I ×2 at 0.3726 0.5677 0.7590; neighbours 2 Zn at 2.59–2.65 Å, 3 Hg at 3.27–3.60 Å
Volume 312.3 Å³ per formula unit, formation energy -61 kcal/mol

### Hg4Sb2I3
Space group Pa-3 (No. 205), 72 atoms in the conventional cell
Cell: a = 13.396 Å
Hg ×24 at 0.0234 0.0061 0.2493; neighbours 2 Sb at 2.68 Å, 2 I at 2.98–3.36 Å
Hg ×8 at 0.7834 0.2166 0.7166; neighbours 1 Sb at 2.69 Å, 3 I at 2.97 Å
Sb ×8 at 0.8993 0.1007 0.6007; neighbours 4 Hg at 2.68 Å
Sb ×8 at 0.5595 0.0595 0.4405; neighbours 3 Hg at 2.68 Å, 1 Sb at 2.76 Å
I ×24 at 0.2455 0.1904 0.5663; neighbours 3 Hg at 2.97–3.36 Å
Volume 300.5 Å³ per formula unit, formation energy -46 kcal/mol
Same arrangement of atoms: Cd4As2I3, Hg4As2Br3, Cd4As2Cl3, Cd4P2Cl3

### Tl4HgI6
Space group P4/mnc (No. 128), 22 atoms in the conventional cell
Cell: a = 9.272 Å, c = 9.131 Å
Tl ×8 at 0.3529 0.8529 0.7500; neighbours 8 I at 3.44–3.74 Å
Hg ×2 at 0.0000 0.0000 0.5000; neighbours 6 I at 2.67–3.32 Å
I ×8 at 0.6721 0.8568 0.5000; neighbours 1 Hg at 3.32 Å, 6 Tl at 3.44–3.74 Å
I ×4 at 0.0000 0.0000 0.7929; neighbours 1 Hg at 2.67 Å, 4 Tl at 3.57 Å
Volume 392.5 Å³ per formula unit, formation energy -147 kcal/mol
Same arrangement of atoms: Tl4HgBr6

### HgIn3
Space group Cm (No. 8), 8 atoms in the conventional cell
Cell: a = 6.097 Å, b = 7.041 Å, c = 4.871 Å, β = 108.35 °
In ×4 at 0.8145 0.7388 0.7648; neighbours 3 Hg at 3.00–3.20 Å, 6 In at 3.03–3.36 Å
In ×2 at 0.6910 0.0000 0.2436; neighbours 2 Hg at 3.01–3.09 Å, 6 In at 3.03–3.24 Å
Hg ×2 at 0.6799 0.5000 0.2268; neighbours 8 In at 3.00–3.20 Å
Volume 99.2 Å³ per formula unit, formation energy -2 kcal/mol

### Hg3In
Space group C222 (No. 21), 8 atoms in the conventional cell
Cell: a = 3.634 Å, b = 4.884 Å, c = 10.696 Å
In ×2 at 0.5000 0.0000 0.0000; neighbours 4 In at 3.04 Å, 4 Hg at 3.12 Å
Hg ×2 at 0.5000 0.5000 0.5000; neighbours 8 Hg at 3.03 Å
Hg ×4 at 0.2500 0.2500 0.2547; neighbours 6 Hg at 3.03 Å, 2 In at 3.12 Å
Volume 94.9 Å³ per formula unit, formation energy -1 kcal/mol

### HgIn
Space group R-3m (No. 166), 6 atoms in the conventional cell
Cell: a = 3.558 Å, c = 13.055 Å
In ×3 at 0.6667 0.3333 0.8333; neighbours 6 Hg at 2.99 Å
Hg ×3 at 0.0000 0.0000 0.0000; neighbours 6 In at 2.99 Å
Volume 47.7 Å³ per formula unit, formation energy -2 kcal/mol

### HgIn3
Space group P6_3/mmc (No. 194), 8 atoms in the conventional cell
Cell: a = 6.506 Å, c = 5.419 Å
In ×6 at 0.3360 0.1680 0.7500; neighbours 8 In at 3.23–3.31 Å, 4 Hg at 3.25–3.29 Å
Hg ×2 at 0.6667 0.3333 0.2500; neighbours 12 In at 3.25–3.29 Å
Volume 99.3 Å³ per formula unit, formation energy -1 kcal/mol
Same arrangement of atoms: FeCu3, Er3Tm, Re3Ni, MgEu3

### LaHg2In
Space group Fm-3m (No. 225), 16 atoms in the conventional cell
Cell: a = 7.348 Å
La ×4 at 0.0000 0.0000 0.0000; neighbours 8 Hg at 3.18 Å, 6 In at 3.67 Å
In ×4 at 0.0000 0.0000 0.5000; neighbours 8 Hg at 3.18 Å, 6 La at 3.67 Å
Hg ×8 at 0.7500 0.2500 0.7500; neighbours 4 In at 3.18 Å, 4 La at 3.18 Å
Volume 99.2 Å³ per formula unit, formation energy -53 kcal/mol
Same arrangement of atoms: MgHoAu2, TiPdZn2, Mg2YSc, CrTcAl2